# Relaxed crystal structures (calculated, from a machine-learned potential, ±3 kJ/mol per atom)

Ca2ZrVO6
Space group Fm-3m (No. 225), 40 atoms in the conventional cell
Cell: a = 7.867 Å
Ca ×8; neighbours 12 O at 2.78 Å
Zr ×4; neighbours 6 O at 2.04 Å
V ×4; neighbours 6 O at 1.89 Å
O ×24; neighbours 1 V at 1.89 Å, 1 Zr at 2.04 Å, 4 Ca at 2.78 Å
Volume 121.7 Å³ per formula unit, formation energy -3069 kJ/mol
Same arrangement of atoms: Ba2NdReO6, Cs2NaErF6, Sr2PrGeO6, Rb2HgInBr6

---

Ca3WO6
Space group R-3 (No. 148), 60 atoms in the conventional cell
Cell: a = 9.334 Å, c = 10.940 Å
Ca ×18; neighbours 6 O at 2.29–2.43 Å
W ×3; neighbours 6 O at 1.93 Å
W ×3; neighbours 6 O at 1.92 Å
O ×18; neighbours 1 W at 1.93 Å, 3 Ca at 2.29–2.43 Å
O ×18; neighbours 1 W at 1.92 Å, 3 Ca at 2.30–2.35 Å
Volume 137.6 Å³ per formula unit, formation energy -2958 kJ/mol
Same arrangement of atoms: Lu3AlO6, Ho3ScO6, Mn3WO6, Gd3YO6

---

Ca3WO6
Space group Fm-3m (No. 225), 40 atoms in the conventional cell
Cell: a = 8.148 Å
Ca ×4; neighbours 6 O at 2.18 Å
Ca ×8; neighbours 12 O at 2.88 Å
W ×4; neighbours 6 O at 1.90 Å
O ×24; neighbours 1 W at 1.90 Å, 5 Ca at 2.18–2.88 Å
Volume 135.2 Å³ per formula unit, formation energy -2738 kJ/mol
Same arrangement of atoms: Rb3GdF6, Cs3TbCl6, K3TaCl6, Rb3InF6